# Crystal structure (calculated, from a machine-learned potential, ±0.03 eV per atom)

### Li3V4O3F9
Space group P1 (No. 1), 38 atoms in the conventional cell
Cell: a = 5.075 Å, b = 5.390 Å, c = 16.826 Å, α = 87.33 °, β = 81.80 °, γ = 62.43 °
Li ×1 at 0.3127 0.9045 0.4493; neighbours 2 F at 1.86–1.88 Å, 2 O at 1.92–2.28 Å
Li ×1 at 0.1854 0.8127 0.8022; neighbours 4 F at 1.94–2.35 Å, 2 O at 1.94–2.21 Å
Li ×1 at 0.1991 0.3246 0.2973; neighbours 4 F at 1.88–2.31 Å, 2 O at 2.19–2.26 Å
Li ×1 at 0.9579 0.4358 0.6762; neighbours 4 F at 1.89–2.10 Å, 2 O at 2.26–2.34 Å
Li ×1 at 0.9185 0.9551 0.1757; neighbours 3 F at 1.89–2.24 Å, 2 O at 1.91–2.28 Å
Li ×1 at 0.4275 0.2023 0.9273; neighbours 5 F at 1.88–2.36 Å, 1 O at 1.95 Å
V ×1 at 0.4970 0.7827 0.2506; neighbours 2 O at 1.83–1.92 Å, 4 F at 1.97–2.07 Å
V ×1 at 0.2242 0.9002 0.6247; neighbours 2 O at 1.82–1.89 Å, 4 F at 2.01–2.07 Å
V ×1 at 0.2545 0.3725 0.1240; neighbours 2 O at 1.84–1.93 Å, 4 F at 1.99–2.05 Å
V ×1 at 0.0035 0.9659 0.0051; neighbours 1 O at 1.76 Å, 5 F at 1.97–2.10 Å
V ×1 at 0.9906 0.4868 0.5017; neighbours 1 O at 1.79 Å, 5 F at 1.98–2.05 Å
V ×1 at 0.7434 0.5936 0.8735; neighbours 1 O at 1.82 Å, 5 F at 1.94–2.05 Å
V ×1 at 0.5451 0.2370 0.7493; neighbours 2 O at 1.83–1.92 Å, 4 F at 1.96–2.14 Å
V ×1 at 0.7238 0.1206 0.3730; neighbours 1 O at 1.82 Å, 5 F at 1.95–2.06 Å
O ×1 at 0.5333 0.9254 0.3486; neighbours 2 V at 1.82–1.92 Å, 2 Li at 1.92–2.26 Å
O ×1 at 0.4951 0.0775 0.1916; neighbours 2 V at 1.83–1.93 Å, 2 Li at 1.91–2.19 Å
O ×1 at 0.0309 0.1839 0.5585; neighbours 2 V at 1.79–1.82 Å, 2 Li at 2.28–2.34 Å
O ×1 at 0.0378 0.6777 0.0648; neighbours 2 V at 1.76–1.84 Å, 1 Li at 2.28 Å
O ×1 at 0.9501 0.0364 0.7199; neighbours 2 V at 1.83–1.89 Å, 2 Li at 1.94–2.26 Å
O ×1 at 0.5333 0.4209 0.8454; neighbours 2 V at 1.82–1.92 Å, 2 Li at 1.95–2.21 Å
F ×1 at 0.4753 0.4542 0.3143; neighbours 1 Li at 1.89 Å, 2 V at 1.97–2.07 Å
F ×1 at 0.4298 0.2947 0.4674; neighbours 2 V at 1.95–1.98 Å
F ×1 at 0.4330 0.5968 0.1623; neighbours 2 V at 1.97 Å
F ×1 at 0.9247 0.8432 0.9015; neighbours 2 Li at 1.94–2.36 Å, 2 V at 2.05 Å
F ×1 at 0.0684 0.4774 0.7770; neighbours 2 Li at 1.91–2.22 Å, 2 V at 2.03–2.14 Å
F ×1 at 0.5670 0.2102 0.0244; neighbours 1 Li at 1.88 Å, 2 V at 1.97–2.04 Å
F ×1 at 0.0377 0.6606 0.5970; neighbours 1 Li at 1.89 Å, 2 V at 1.99–2.02 Å
F ×1 at 0.0400 0.9972 0.2758; neighbours 2 Li at 1.93–2.31 Å, 2 V at 2.01–2.04 Å
F ×1 at 0.0149 0.2969 0.9360; neighbours 1 Li at 1.90 Å, 2 V at 1.94–2.10 Å
F ×1 at 0.0006 0.8173 0.4380; neighbours 1 Li at 1.88 Å, 2 V at 2.00–2.05 Å
F ×1 at 0.4927 0.9349 0.8161; neighbours 2 V at 1.99–2.03 Å, 2 Li at 2.00–2.31 Å
F ×1 at 0.4339 0.8112 0.9653; neighbours 2 V at 1.97–2.00 Å, 1 Li at 2.16 Å
F ×1 at 0.9467 0.5501 0.2236; neighbours 2 Li at 1.88–2.24 Å, 2 V at 2.02–2.05 Å
F ×1 at 0.9472 0.3367 0.3996; neighbours 1 Li at 1.98 Å, 2 V at 2.01–2.06 Å
F ×1 at 0.0526 0.1517 0.0985; neighbours 1 Li at 1.89 Å, 2 V at 1.99–2.01 Å
F ×1 at 0.5487 0.7124 0.5285; neighbours 1 Li at 1.86 Å, 2 V at 1.99–2.05 Å
F ×1 at 0.5215 0.5786 0.6876; neighbours 2 Li at 1.96–2.35 Å, 2 V at 2.03–2.07 Å
F ×1 at 0.4094 0.1296 0.6596; neighbours 2 V at 1.96–2.01 Å, 1 Li at 2.10 Å
Volume 201.9 Å³ per formula unit, formation energy -55.90 eV per formula unit

* * *

# Crystal structures (±3 kJ/mol per atom)

### Mg14CrVO16
Space group Pmmm (No. 47), 32 atoms in the conventional cell
Cell: a = 4.200 Å, b = 8.363 Å, c = 8.499 Å
Mg ×1 at 0.5000 0.0000 0.0000
Mg ×1 at 0.5000 0.0000 0.5000
Mg ×2 at 0.0000 0.5000 0.2483
Mg ×2 at 0.0000 0.0000 0.2500
Mg ×2 at 0.0000 0.7510 0.0000
Mg ×2 at 0.0000 0.7505 0.5000
Mg ×4 at 0.5000 0.7499 0.2487
V ×1 at 0.5000 0.5000 0.0000
Cr ×1 at 0.5000 0.5000 0.5000
O ×2 at 0.5000 0.7559 0.0000
O ×2 at 0.5000 0.7504 0.5000
O ×4 at 0.0000 0.7496 0.2503
O ×1 at 0.0000 0.5000 0.0000
O ×1 at 0.0000 0.5000 0.5000
O ×1 at 0.0000 0.0000 0.0000
O ×1 at 0.0000 0.0000 0.5000
O ×2 at 0.5000 0.5000 0.2437
O ×2 at 0.5000 0.0000 0.2513
Volume 298.5 Å³ per formula unit, formation energy -9127 kJ/mol

### CsCaP3O9
Space group Pnma (No. 62), 56 atoms in the conventional cell
Cell: a = 9.831 Å, b = 7.561 Å, c = 12.664 Å
Cs ×4 at 0.8917 0.7500 0.9144
Ca ×4 at 0.9860 0.2500 0.7785
P ×8 at 0.7497 0.4467 0.1486
P ×4 at 0.7091 0.2500 0.9590
O ×8 at 0.6775 0.4133 0.0370
O ×8 at 0.6473 0.5160 0.2233
O ×8 at 0.8785 0.5450 0.1320
O ×4 at 0.8568 0.2500 0.9339
O ×4 at 0.7915 0.2500 0.1842
O ×4 at 0.6070 0.2500 0.8745
Volume 235.3 Å³ per formula unit, formation energy -3743 kJ/mol

### Mn6O7F5
Space group P1 (No. 1), 36 atoms in the conventional cell
Cell: a = 4.464 Å, b = 5.521 Å, c = 15.004 Å, α = 89.95 °, β = 89.76 °, γ = 89.15 °
Mn ×1 at 0.9542 0.1681 0.5915
Mn ×1 at 0.9668 0.8419 0.7565
Mn ×1 at 0.0066 0.1600 0.9248
Mn ×1 at 0.9854 0.1648 0.2567
Mn ×1 at 0.9998 0.8436 0.4178
Mn ×1 at 0.9891 0.8572 0.0933
Mn ×1 at 0.4848 0.3499 0.4122
Mn ×1 at 0.5062 0.3577 0.0787
Mn ×1 at 0.5031 0.3633 0.7431
Mn ×1 at 0.4940 0.6585 0.9095
Mn ×1 at 0.4743 0.6109 0.5798
Mn ×1 at 0.5076 0.6354 0.2379
O ×1 at 0.7382 0.0998 0.7057
O ×1 at 0.7902 0.1136 0.3658
O ×1 at 0.7895 0.1231 0.0328
O ×1 at 0.7904 0.8916 0.8685
O ×1 at 0.7699 0.8913 0.1987
O ×1 at 0.7187 0.5851 0.6814
O ×1 at 0.6962 0.3911 0.5187
O ×1 at 0.7345 0.4089 0.1842
O ×1 at 0.2892 0.3902 0.9686
O ×1 at 0.2837 0.6254 0.8021
O ×1 at 0.2751 0.3783 0.6427
O ×1 at 0.2451 0.6025 0.4715
O ×1 at 0.2821 0.6244 0.1382
O ×1 at 0.2827 0.3892 0.3017
F ×1 at 0.7242 0.8657 0.5305
F ×1 at 0.7566 0.3909 0.8458
F ×1 at 0.7512 0.6233 0.3487
F ×1 at 0.7552 0.6247 0.0122
F ×1 at 0.2507 0.1381 0.8124
F ×1 at 0.2267 0.0862 0.4789
F ×1 at 0.2102 0.8548 0.6405
F ×1 at 0.2581 0.8901 0.9907
F ×1 at 0.2387 0.1297 0.1526
F ×1 at 0.2712 0.8706 0.3053
Volume 184.9 Å³ per formula unit, formation energy -3846 kJ/mol